Relaxed crystal structures (calculated, ±3 kJ/mol per atom)

### Li7CoMn4O12
Space group P-1 (No. 2), 24 atoms in the conventional cell
Cell: a = 5.811 Å, b = 5.816 Å, c = 6.310 Å, α = 103.02 °, β = 103.19 °, γ = 92.85 °
Li ×1 at 0.5000 0.5000 0.0000; neighbours 6 O at 2.01–2.11 Å
Li ×1 at 0.5000 0.0000 0.0000; neighbours 6 O at 2.05–2.28 Å
Li ×1 at 0.0000 0.0000 0.0000; neighbours 6 O at 1.99–2.11 Å
Li ×2 at 0.1544 0.6888 0.6780; neighbours 6 O at 2.03–2.45 Å
Li ×2 at 0.1684 0.1675 0.6806; neighbours 6 O at 2.01–2.12 Å
Mn ×2 at 0.6723 0.6684 0.6739; neighbours 6 O at 1.85–2.17 Å
Mn ×2 at 0.6772 0.1622 0.6729; neighbours 6 O at 1.85–1.98 Å
Co ×1 at 0.0000 0.5000 0.0000; neighbours 6 O at 1.93 Å
O ×2 at 0.8868 0.9252 0.6666; neighbours 2 Mn at 1.88–1.91 Å, 4 Li at 1.99–2.13 Å
O ×2 at 0.5529 0.5999 0.3469; neighbours 3 Mn at 1.95–1.98 Å, 3 Li at 2.08–2.45 Å
O ×2 at 0.2456 0.7448 0.0170; neighbours 1 Mn at 1.85 Å, 1 Co at 1.93 Å, 4 Li at 2.03–2.11 Å
O ×2 at 0.9164 0.3970 0.6755; neighbours 2 Mn at 1.89–2.17 Å, 1 Co at 1.94 Å, 3 Li at 2.03–2.13 Å
O ×2 at 0.2350 0.2749 0.0161; neighbours 1 Mn at 1.85 Å, 1 Co at 1.94 Å, 4 Li at 2.01–2.28 Å
O ×2 at 0.5801 0.0689 0.3433; neighbours 3 Mn at 1.93–2.17 Å, 3 Li at 2.05–2.08 Å
Volume 201.1 Å³ per formula unit, formation energy -4855 kJ/mol

### Li9Co5Mn2O16
Space group P2 (No. 3), 32 atoms in the conventional cell
Cell: a = 4.850 Å, b = 11.313 Å, c = 4.934 Å, β = 108.42 °
Li ×1 at 0.0000 0.8630 0.0000; neighbours 6 O at 2.00–2.17 Å
Li ×1 at 0.5000 0.7353 0.0000; neighbours 6 O at 1.99–2.22 Å
Li ×1 at 0.0000 0.6147 0.0000; neighbours 6 O at 1.93–2.21 Å
Li ×1 at 0.5000 0.4947 0.0000; neighbours 6 O at 2.06–2.17 Å
Li ×1 at 0.0000 0.3898 0.0000; neighbours 6 O at 1.96–2.28 Å
Li ×1 at 0.5000 0.2736 0.0000; neighbours 6 O at 1.95–2.32 Å
Li ×1 at 0.0000 0.1332 0.0000; neighbours 6 O at 1.94–2.16 Å
Li ×1 at 0.5000 0.9969 0.0000; neighbours 6 O at 2.06 Å
Li ×1 at 0.5000 0.3839 0.5000; neighbours 6 O at 1.95–2.11 Å
Mn ×1 at 0.0000 0.9971 0.5000; neighbours 6 O at 1.90–1.92 Å
Mn ×1 at 0.5000 0.1319 0.5000; neighbours 6 O at 1.81–2.02 Å
Co ×1 at 0.5000 0.8732 0.5000; neighbours 6 O at 1.88–1.95 Å
Co ×1 at 0.0000 0.7479 0.5000; neighbours 6 O at 1.88–1.96 Å
Co ×1 at 0.5000 0.6232 0.5000; neighbours 6 O at 1.88–1.96 Å
Co ×1 at 0.0000 0.4986 0.5000; neighbours 6 O at 1.90–1.94 Å
Co ×1 at 0.0000 0.2527 0.5000; neighbours 6 O at 1.86–2.01 Å
O ×2 at 0.7610 0.8762 0.2787; neighbours 1 Mn at 1.90 Å, 2 Co at 1.92–1.96 Å, 3 Li at 2.06–2.22 Å
O ×2 at 0.2629 0.7529 0.2822; neighbours 3 Co at 1.88–1.96 Å, 3 Li at 2.00–2.21 Å
O ×2 at 0.7646 0.6270 0.2842; neighbours 3 Co at 1.88–1.94 Å, 3 Li at 1.99–2.17 Å
O ×2 at 0.2551 0.5084 0.2720; neighbours 2 Co at 1.88–1.92 Å, 4 Li at 1.93–2.06 Å
O ×2 at 0.7830 0.3732 0.2733; neighbours 2 Co at 1.86–1.90 Å, 4 Li at 1.95–2.10 Å
O ×2 at 0.2580 0.2395 0.2743; neighbours 1 Mn at 1.81 Å, 1 Co at 1.93 Å, 4 Li at 1.94–2.28 Å
O ×2 at 0.7577 0.1195 0.2779; neighbours 2 Mn at 1.91 Å, 1 Co at 2.01 Å, 3 Li at 2.07–2.32 Å
O ×2 at 0.2557 0.9984 0.2780; neighbours 2 Mn at 1.90–2.02 Å, 1 Co at 1.95 Å, 3 Li at 2.08–2.17 Å
Volume 256.9 Å³ per formula unit, formation energy -5814 kJ/mol

### Li4Co2MnO7
Space group C2/m (No. 12), 56 atoms in the conventional cell
Cell: a = 4.843 Å, b = 19.740 Å, c = 4.949 Å, β = 108.90 °
Li ×4 at 0.5000 0.0638 0.0000; neighbours 6 O at 2.01–2.20 Å
Li ×2 at 0.0000 0.0000 0.0000; neighbours 6 O at 1.97–2.14 Å
Li ×4 at 0.0000 0.8594 0.0000; neighbours 6 O at 1.96–2.13 Å
Li ×4 at 0.5000 0.7854 0.0000; neighbours 6 O at 2.07 Å
Li ×2 at 0.5000 0.0000 0.5000; neighbours 6 O at 2.02 Å
Mn ×4 at 0.5000 0.1401 0.5000; neighbours 6 O at 1.83–1.98 Å
Co ×4 at 0.0000 0.0704 0.5000; neighbours 6 O at 1.89–1.96 Å
Co ×4 at 0.0000 0.7857 0.5000; neighbours 6 O at 1.91 Å
O ×8 at 0.2428 0.1439 0.7203; neighbours 1 Mn at 1.90 Å, 2 Co at 1.92–1.96 Å, 3 Li at 2.07–2.20 Å
O ×8 at 0.7446 0.0769 0.7274; neighbours 1 Mn at 1.83 Å, 1 Co at 1.93 Å, 4 Li at 1.96–2.14 Å
O ×4 at 0.2203 0.0000 0.7276; neighbours 2 Co at 1.89 Å, 4 Li at 1.97–2.02 Å
O ×8 at 0.7394 0.7848 0.7195; neighbours 2 Co at 1.91 Å, 1 Mn at 1.98 Å, 3 Li at 2.08–2.13 Å
Volume 111.9 Å³ per formula unit, formation energy -2609 kJ/mol

### Li7Co3Mn2O12
Space group Pm (No. 6), 24 atoms in the conventional cell
Cell: a = 7.955 Å, b = 2.825 Å, c = 9.541 Å, β = 113.79 °
Li ×1 at 0.7859 0.0000 0.6338; neighbours 6 O at 1.89–2.40 Å
Li ×1 at 0.3532 0.5000 0.1880; neighbours 6 O at 1.88–2.30 Å
Li ×1 at 0.9943 0.5000 0.4875; neighbours 6 O at 1.95–2.23 Å
Li ×1 at 0.5102 0.0000 0.0063; neighbours 6 O at 2.03–2.14 Å
Li ×1 at 0.2061 0.0000 0.3612; neighbours 6 O at 1.94–2.33 Å
Li ×1 at 0.6488 0.5000 0.8082; neighbours 6 O at 1.86–2.33 Å
Li ×1 at 0.5017 0.5000 0.5051; neighbours 6 O at 2.02–2.09 Å
Mn ×1 at 0.9978 0.0000 0.0038; neighbours 6 O at 1.86–1.95 Å
Mn ×1 at 0.1648 0.5000 0.8287; neighbours 6 O at 1.85–1.96 Å
Co ×1 at 0.6637 0.0000 0.3334; neighbours 6 O at 1.83–1.98 Å
Co ×1 at 0.3350 0.0000 0.6648; neighbours 6 O at 1.84–2.03 Å
Co ×1 at 0.8374 0.5000 0.1706; neighbours 6 O at 1.88–1.95 Å
O ×1 at 0.9318 0.5000 0.8532; neighbours 3 Mn at 1.93–1.96 Å, 3 Li at 2.12–2.40 Å
O ×1 at 0.4318 0.0000 0.3298; neighbours 1 Co at 1.83 Å, 5 Li at 1.88–2.09 Å
O ×1 at 0.0903 0.0000 0.6849; neighbours 2 Mn at 1.89 Å, 1 Co at 2.03 Å, 3 Li at 2.23–2.27 Å
O ×1 at 0.6052 0.5000 0.1795; neighbours 3 Co at 1.88–1.95 Å, 3 Li at 2.04–2.07 Å
O ×1 at 0.2549 0.5000 0.5219; neighbours 2 Co at 1.89 Å, 4 Li at 1.96–2.03 Å
O ×1 at 0.7717 0.0000 0.0194; neighbours 1 Mn at 1.86 Å, 2 Co at 1.93 Å, 3 Li at 2.03–2.33 Å
O ×1 at 0.7446 0.5000 0.4782; neighbours 2 Co at 1.90 Å, 4 Li at 1.95–2.05 Å
O ×1 at 0.2313 0.0000 0.9813; neighbours 3 Mn at 1.94 Å, 3 Li at 2.13–2.30 Å
O ×1 at 0.9025 0.0000 0.3149; neighbours 3 Co at 1.89–1.98 Å, 3 Li at 2.07–2.27 Å
O ×1 at 0.3951 0.5000 0.8238; neighbours 1 Mn at 1.85 Å, 2 Co at 1.98 Å, 3 Li at 2.08–2.14 Å
O ×1 at 0.0725 0.5000 0.1513; neighbours 2 Mn at 1.91 Å, 1 Co at 1.95 Å, 3 Li at 2.12–2.33 Å
O ×1 at 0.5694 0.0000 0.6705; neighbours 1 Co at 1.84 Å, 5 Li at 1.86–2.02 Å
Volume 196.2 Å³ per formula unit, formation energy -4338 kJ/mol

### Li7Co3Mn2O12
Space group P1 (No. 1), 24 atoms in the conventional cell
Cell: a = 4.858 Å, b = 4.962 Å, c = 8.449 Å, α = 73.47 °, β = 89.98 °, γ = 80.28 °
Li ×1 at 0.7335 0.4897 0.0935; neighbours 6 O at 2.00–2.22 Å
Li ×1 at 0.2652 0.4834 0.9290; neighbours 6 O at 1.96–2.17 Å
Li ×1 at 0.7424 0.4980 0.7532; neighbours 6 O at 1.96–2.12 Å
Li ×1 at 0.7342 0.5184 0.4011; neighbours 6 O at 1.96–2.19 Å
Li ×1 at 0.2673 0.5045 0.2489; neighbours 6 O at 2.01–2.19 Å
Li ×1 at 0.2576 0.5062 0.5752; neighbours 6 O at 1.93–2.15 Å
Li ×1 at 0.4994 0.0007 0.1711; neighbours 6 O at 1.98–2.06 Å
Mn ×1 at 0.9999 0.9970 0.0082; neighbours 6 O at 1.83–2.00 Å
Mn ×1 at 0.9999 0.0006 0.6644; neighbours 6 O at 1.89–1.92 Å
Co ×1 at 0.5001 0.9982 0.8347; neighbours 6 O at 1.89–1.94 Å
Co ×1 at 0.5000 0.0020 0.4969; neighbours 6 O at 1.88–1.96 Å
Co ×1 at 0.0002 0.0020 0.3313; neighbours 6 O at 1.91–1.95 Å
O ×1 at 0.8964 0.7704 0.2031; neighbours 1 Mn at 1.83 Å, 1 Co at 1.91 Å, 4 Li at 2.01–2.13 Å
O ×1 at 0.3611 0.7716 0.0274; neighbours 1 Co at 1.89 Å, 1 Mn at 1.90 Å, 4 Li at 1.96–2.06 Å
O ×1 at 0.8700 0.7791 0.8667; neighbours 1 Co at 1.91 Å, 2 Mn at 1.92–1.99 Å, 3 Li at 2.07–2.22 Å
O ×1 at 0.8715 0.7816 0.5383; neighbours 1 Mn at 1.90 Å, 2 Co at 1.92–1.95 Å, 3 Li at 2.09–2.16 Å
O ×1 at 0.3652 0.7756 0.3809; neighbours 2 Co at 1.88–1.91 Å, 4 Li at 1.93–2.09 Å
O ×1 at 0.3654 0.7799 0.7031; neighbours 1 Mn at 1.90 Å, 2 Co at 1.94–1.96 Å, 3 Li at 2.07–2.17 Å
O ×1 at 0.6389 0.2234 0.9520; neighbours 1 Co at 1.89 Å, 1 Mn at 1.90 Å, 4 Li at 1.96–2.12 Å
O ×1 at 0.1297 0.2200 0.7943; neighbours 1 Co at 1.92 Å, 2 Mn at 1.92–2.00 Å, 3 Li at 2.10–2.15 Å
O ×1 at 0.6347 0.2200 0.6315; neighbours 1 Mn at 1.89 Å, 2 Co at 1.94–1.96 Å, 3 Li at 2.07–2.19 Å
O ×1 at 0.6346 0.2295 0.3052; neighbours 2 Co at 1.88–1.91 Å, 4 Li at 1.96–2.02 Å
O ×1 at 0.1037 0.2281 0.1245; neighbours 1 Mn at 1.84 Å, 1 Co at 1.91 Å, 4 Li at 2.00–2.19 Å
O ×1 at 0.1289 0.2201 0.4656; neighbours 1 Mn at 1.89 Å, 2 Co at 1.92–1.94 Å, 3 Li at 2.08–2.18 Å
Volume 192.2 Å³ per formula unit, formation energy -4528 kJ/mol

### Li7Co3Mn2O12
Space group C2 (No. 5), 48 atoms in the conventional cell
Cell: a = 4.874 Å, b = 2.856 Å, c = 28.865 Å, β = 90.71 °
Li ×4 at 0.6712 0.0559 0.0799; neighbours 6 O at 2.06–2.12 Å
Li ×4 at 0.4857 0.4744 0.2503; neighbours 6 O at 2.04–2.16 Å
Li ×4 at 0.3247 0.9714 0.4136; neighbours 6 O at 2.01–2.22 Å
Li ×2 at 0.5000 0.4716 0.5000; neighbours 6 O at 2.09 Å
Mn ×4 at 0.6717 0.0126 0.8356; neighbours 6 O at 1.91–2.16 Å
Co ×2 at 0.5000 0.5606 0.0000; neighbours 6 O at 1.92 Å
Co ×4 at 0.6575 0.9701 0.3288; neighbours 6 O at 1.90–1.93 Å
O ×4 at 0.6463 0.9557 0.2036; neighbours 3 Mn at 1.91–2.15 Å, 3 Li at 2.08–2.16 Å
O ×4 at 0.4944 0.4701 0.3627; neighbours 3 Co at 1.90 Å, 3 Li at 2.17–2.22 Å
O ×4 at 0.3368 0.9715 0.5458; neighbours 6 Li at 2.01–2.11 Å
O ×4 at 0.6794 0.9700 0.7067; neighbours 3 Co at 1.92 Å, 3 Li at 2.04–2.07 Å
O ×4 at 0.4892 0.5711 0.8753; neighbours 3 Mn at 1.92–2.16 Å, 3 Li at 2.06–2.12 Å
O ×4 at 0.3370 0.0608 0.0349; neighbours 3 Co at 1.92 Å, 3 Li at 2.07–2.11 Å
Volume 200.9 Å³ per formula unit, formation energy -4134 kJ/mol

### Li3CoMnO5
Space group Cm (No. 8), 40 atoms in the conventional cell
Cell: a = 5.012 Å, b = 2.797 Å, c = 24.212 Å, β = 92.37 °
Li ×2 at 0.2232 0.5000 0.1020; neighbours 6 O at 1.97–2.30 Å
Li ×2 at 0.0831 0.0000 0.3043; neighbours 6 O at 2.01–2.32 Å
Li ×2 at 0.4791 0.0000 0.4993; neighbours 6 O at 2.04–2.13 Å
Li ×2 at 0.4133 0.5000 0.7020; neighbours 6 O at 2.07–2.16 Å
Li ×2 at 0.2958 0.0000 0.8926; neighbours 6 O at 2.07–2.14 Å
Li ×2 at 0.4035 0.0000 0.2017; neighbours 6 O at 2.10–2.13 Å
Mn ×2 at 0.0073 0.0000 0.9932; neighbours 6 O at 1.90–2.14 Å, 2 Mn at 2.80 Å
Mn ×2 at 0.1958 0.0000 0.6016; neighbours 6 O at 1.91–2.19 Å, 2 Mn at 2.80 Å
Co ×2 at 0.2903 0.5000 0.4058; neighbours 6 O at 1.90–1.95 Å
Co ×2 at 0.1054 0.5000 0.7975; neighbours 6 O at 1.92–1.94 Å
O ×2 at 0.3743 0.0000 0.0374; neighbours 3 Mn at 1.90–2.09 Å, 3 Li at 2.25–2.30 Å
O ×2 at 0.2471 0.5000 0.2563; neighbours 6 Li at 2.01–2.13 Å
O ×2 at 0.1299 0.0000 0.4480; neighbours 3 Co at 1.93–1.95 Å, 3 Li at 2.04–2.10 Å
O ×2 at 0.0767 0.5000 0.6491; neighbours 3 Mn at 1.92–2.19 Å, 3 Li at 2.08 Å
O ×2 at 0.4446 0.5000 0.8391; neighbours 3 Co at 1.92–1.94 Å, 3 Li at 2.07–2.14 Å
O ×2 at 0.0604 0.0000 0.1472; neighbours 6 Li at 1.97–2.13 Å
O ×2 at 0.4515 0.0000 0.3655; neighbours 3 Co at 1.90–1.92 Å, 3 Li at 2.16–2.32 Å
O ×2 at 0.3169 0.5000 0.5550; neighbours 3 Mn at 1.91–2.17 Å, 3 Li at 2.12 Å
O ×2 at 0.2662 0.0000 0.7561; neighbours 3 Co at 1.92–1.94 Å, 3 Li at 2.07–2.16 Å
O ×2 at 0.1354 0.5000 0.9462; neighbours 3 Mn at 1.93–2.14 Å, 3 Li at 2.09 Å
Volume 84.8 Å³ per formula unit, formation energy -1732 kJ/mol

### Li7Co3Mn2O12
Space group P2 (No. 3), 24 atoms in the conventional cell
Cell: a = 4.860 Å, b = 8.453 Å, c = 4.946 Å, β = 108.78 °
Li ×1 at 0.0000 0.8184 0.5000; neighbours 6 O at 2.00–2.17 Å
Li ×1 at 0.5000 0.6501 0.5000; neighbours 6 O at 1.97–2.25 Å
Li ×1 at 0.0000 0.5049 0.5000; neighbours 6 O at 2.08–2.15 Å
Li ×1 at 0.5000 0.3434 0.5000; neighbours 6 O at 1.95–2.16 Å
Li ×1 at 0.0000 0.1780 0.5000; neighbours 6 O at 2.04–2.14 Å
Li ×1 at 0.5000 0.0028 0.5000; neighbours 6 O at 2.00–2.09 Å
Li ×1 at 0.0000 0.6567 0.0000; neighbours 6 O at 1.95–2.10 Å
Mn ×1 at 0.0000 0.9996 0.0000; neighbours 6 O at 1.87–1.92 Å
Mn ×1 at 0.5000 0.8257 0.0000; neighbours 6 O at 1.83–1.99 Å
Co ×1 at 0.5000 0.5007 0.0000; neighbours 6 O at 1.92 Å
Co ×1 at 0.0000 0.3370 0.0000; neighbours 6 O at 1.88–1.96 Å
Co ×1 at 0.5000 0.1685 0.0000; neighbours 6 O at 1.89–1.95 Å
O ×2 at 0.2548 0.0004 0.7782; neighbours 2 Mn at 1.90–1.99 Å, 1 Co at 1.95 Å, 3 Li at 2.09–2.17 Å
O ×2 at 0.7511 0.8469 0.7754; neighbours 2 Mn at 1.87–1.91 Å, 4 Li at 2.00–2.25 Å
O ×2 at 0.2795 0.6713 0.7706; neighbours 1 Mn at 1.83 Å, 1 Co at 1.93 Å, 4 Li at 1.97–2.11 Å
O ×2 at 0.7529 0.4907 0.7720; neighbours 2 Co at 1.88–1.92 Å, 4 Li at 1.95–2.08 Å
O ×2 at 0.2637 0.3322 0.7856; neighbours 3 Co at 1.89–1.92 Å, 3 Li at 2.04–2.15 Å
O ×2 at 0.7602 0.1655 0.7793; neighbours 2 Co at 1.92–1.96 Å, 1 Mn at 1.92 Å, 3 Li at 2.07–2.16 Å
Volume 192.4 Å³ per formula unit, formation energy -4538 kJ/mol

* * *

Relaxed crystal structure (±0.03 eV per atom)

Li9Co5Mn2O16
Space group C2/m (No. 12), 64 atoms in the conventional cell
Cell: a = 37.693 Å, b = 2.824 Å, c = 4.873 Å, β = 93.05 °
Li ×4 at 0.0568 0.5000 0.1799; neighbours 6 O at 1.88–2.31 Å
Li ×4 at 0.3107 0.0000 0.4394; neighbours 6 O at 2.05–2.11 Å
Li ×4 at 0.1888 0.0000 0.0559; neighbours 6 O at 2.07–2.09 Å
Li ×4 at 0.0540 0.0000 0.6643; neighbours 6 O at 1.91–2.39 Å
Li ×2 at 0.5000 0.0000 0.5000; neighbours 6 O at 1.97–2.04 Å
Mn ×4 at 0.1254 0.0000 0.3666; neighbours 6 O at 1.89–1.96 Å
Co ×2 at 0.5000 0.5000 0.0000; neighbours 6 O at 1.84–1.92 Å
Co ×4 at 0.2500 0.5000 0.2500; neighbours 6 O at 1.92 Å
Co ×4 at 0.1260 0.5000 0.8671; neighbours 6 O at 1.90–1.94 Å
O ×4 at 0.0985 0.5000 0.5251; neighbours 1 Co at 1.92 Å, 2 Mn at 1.92 Å, 3 Li at 2.24–2.32 Å
O ×4 at 0.4723 0.0000 0.1467; neighbours 4 Li at 1.88–1.98 Å, 2 Co at 1.92 Å
O ×4 at 0.3457 0.0000 0.7887; neighbours 1 Co at 1.94 Å, 2 Mn at 1.96 Å, 3 Li at 2.09 Å
O ×4 at 0.2230 0.0000 0.4055; neighbours 3 Co at 1.92 Å, 3 Li at 2.07 Å
O ×4 at 0.0998 0.0000 0.0225; neighbours 1 Mn at 1.89 Å, 2 Co at 1.90 Å, 3 Li at 2.31–2.39 Å
O ×4 at 0.4705 0.5000 0.6879; neighbours 1 Co at 1.84 Å, 5 Li at 1.88–2.04 Å
O ×4 at 0.3464 0.5000 0.2903; neighbours 1 Mn at 1.93 Å, 2 Co at 1.94 Å, 3 Li at 2.09–2.11 Å
O ×4 at 0.2230 0.5000 0.9050; neighbours 3 Co at 1.92 Å, 3 Li at 2.05–2.07 Å
Volume 259.0 Å³ per formula unit, formation energy -58.57 eV per formula unit